# Reactions of solids, 0 K (computed, machine-learned potential)

3 ZnF2 + 2 YCl3 -> 3 ZnCl2 + 2 YF3   −3.89 ± 0.12 eV
3 Na2O + Gd2Se3 -> 3 Na2Se + Gd2O3   −6.78 ± 0.4 eV

* * *

# Mixtures of solids and their lowest-energy products at 0 K

ZnF2 + CuF2: no products of lower energy found

TcI4 + 4 Tl = Tc + 4 TlI
Formation energies (kcal/mol): TcI4 -13.9; Tl 0.0; Tc 0.0; TlI -29.5.
ΔE = 1×(0.0) + 4×(-29.5) − 1×(-13.9) − 4×(0.0) ≈ -104 ± 4 kcal/mol

BeI2 + YI3: no products of lower energy found

RbF + Re: no products of lower energy found

Er2Se3 + Rh: no products of lower energy found

TiS2 + 2 Ca = Ti + 2 CaS
Formation energies (kcal/mol): TiS2 -97.9; Ca 0.0; Ti 0.0; CaS -113.6.
ΔE = 1×(0.0) + 2×(-113.6) − 1×(-97.9) − 2×(0.0) ≈ -129 ± 4 kcal/mol

* * *

# Reactions of solids, 0 K

ZnF2 + CdO = ZnO + CdF2
Formation energies (eV): ZnF2 −8.01; CdO −2.66; ZnO −3.65; CdF2 −7.31.
ΔE = 1×(−3.65) + 1×(−7.31) − 1×(−8.01) − 1×(−2.66) = −0.29 ± 0.08 eV

2 La2O3 + 3 ZrF4 = 4 LaF3 + 3 ZrO2
Formation energies (eV): La2O3 −18.572; ZrF4 −19.887; LaF3 −17.874; ZrO2 −11.399.
ΔE = 4×(−17.874) + 3×(−11.399) − 2×(−18.572) − 3×(−19.887) ≈ −8.89 ± 0.4 eV

* * *

# Mixtures of solids and their lowest-energy products at 0 K

ZnF2 + GeF4: no products of lower energy found

ReO2 + 2 Sr → Re + 2 SrO
Formation energies (kJ/mol): ReO2 −446; Sr 0; Re 0; SrO −593.
ΔE = 1×(0) + 2×(−593) − 1×(−446) − 2×(0) = −740 ± 10 kJ/mol

CoF3 + Al → Co + AlF3
Formation energies (kJ/mol): CoF3 −787; Al 0; Co 0; AlF3 −1515.
ΔE = 1×(0) + 1×(−1515) − 1×(−787) − 1×(0) = −728 ± 10 kJ/mol

ErI3 + Pb: no products of lower energy found

GdCl3 + Cu: no products of lower energy found

EuF2 + Ti: no products of lower energy found

PtF4 + Ti → Pt + TiF4
Formation energies (kJ/mol): PtF4 −604.6; Ti 0.0; Pt 0.0; TiF4 −1672.3.
ΔE = 1×(0.0) + 1×(−1672.3) − 1×(−604.6) − 1×(0.0) ≈ −1068 ± 11 kJ/mol

RuTe2 + K2Te: no products of lower energy found

TcF4 + CeF3: no products of lower energy found

PrF3 + Fe: no products of lower energy found